# Relaxed crystal structures (computed, ±0.05 eV/atom)

### Li9Co7Cr12O48
Space group P1 (No. 1), 76 atoms in the conventional cell
Cell: a = 4.999 Å, b = 10.146 Å, c = 17.080 Å, α = 89.83 °, β = 89.91 °, γ = 89.67 °
Li: neighbours 6 O at 1.99–2.40 Å
Cr: neighbours 4 O at 1.60–1.73 Å
Co: neighbours 6 O at 1.98–2.13 Å
O: neighbours 1 Cr at 1.60–1.73 Å, 0 to 2 Co at 1.98–2.13 Å, 0 to 2 Li at 1.99–2.40 Å
Volume 866.3 Å³ per formula unit, formation energy -1.743 eV/atom

---

### C2NSOF
Space group Pnma (No. 62), 24 atoms in the conventional cell
Cell: a = 11.165 Å, b = 5.575 Å, c = 5.912 Å
C ×4 at 0.0809 0.7500 0.0674
C ×4 at 0.2500 0.7500 0.3563
S ×4 at 0.0910 0.7500 0.3532
N ×4 at 0.0706 0.7500 0.8722
O ×4 at 0.3180 0.7500 0.2033
F ×4 at 0.2851 0.7500 0.5717
Volume 92.0 Å³ per formula unit, formation energy -0.411 eV/atom

---

### KPrGdGeO6
Space group F-43m (No. 216), 40 atoms in the conventional cell
Cell: a = 8.092 Å
K ×4 at 0.2500 0.7500 0.2500
Pr ×4 at 0.2500 0.7500 0.7500
Gd ×4 at 0.0000 0.0000 0.0000
Ge ×4 at 0.5000 0.5000 0.5000
O ×24 at 0.2301 0.0000 0.5000
Volume 132.5 Å³ per formula unit, formation energy -2.541 eV/atom

---

### Na2HP3O9
Space group P-1 (No. 2), 30 atoms in the conventional cell
Cell: a = 6.716 Å, b = 7.017 Å, c = 7.647 Å, α = 87.19 °, β = 77.47 °, γ = 89.23 °
Na ×2 at 0.4186 0.3611 0.8510
Na ×2 at 0.9139 0.3471 0.8595
P ×2 at 0.8995 0.8394 0.7713
P ×2 at 0.4602 0.8375 0.7671
P ×2 at 0.2309 0.6336 0.5472
H ×2 at 0.2067 0.0351 0.8087
O ×2 at 0.8691 0.6870 0.9156
O ×2 at 0.4086 0.6941 0.9172
O ×2 at 0.3602 0.0351 0.8059
O ×2 at 0.9841 0.0255 0.8050
O ×2 at 0.6913 0.8867 0.7060
O ×2 at 0.0309 0.7654 0.5885
O ×2 at 0.4034 0.7758 0.5902
O ×2 at 0.2079 0.4671 0.6748
O ×2 at 0.7166 0.3879 0.6480
Volume 175.7 Å³ per formula unit, formation energy -2.364 eV/atom

---

### ZnTi2O4
Space group P1 (No. 1), 42 atoms in the conventional cell
Cell: a = 5.967 Å, b = 5.968 Å, c = 14.752 Å, α = 89.96 °, β = 89.95 °, γ = 60.09 °
Ti ×1 at 0.9959 0.5033 0.8351
Ti ×1 at 0.5045 0.9955 0.8350
Ti ×1 at 0.6833 0.1544 0.4971
Ti ×1 at 0.4991 0.5012 0.8337
Ti ×1 at 0.3346 0.3340 0.6640
Ti ×1 at 0.1548 0.6831 0.4972
Ti ×1 at 0.3092 0.8455 0.1716
Ti ×1 at 0.1634 0.1643 0.4991
Ti ×1 at 0.8451 0.8450 0.1715
Ti ×1 at 0.9996 0.9997 0.3206
Ti ×1 at 0.8453 0.3092 0.1716
Ti ×1 at 0.3333 0.3330 0.0468
Zn ×1 at 0.0006 0.0014 0.9542
Zn ×1 at 0.6655 0.6657 0.6243
Zn ×1 at 0.6663 0.6657 0.0011
Zn ×1 at 0.3331 0.3334 0.3018
Zn ×1 at 0.0005 0.0012 0.7114
Zn ×1 at 0.6640 0.6643 0.3694
O ×1 at 0.8133 0.3552 0.9101
O ×1 at 0.6671 0.6653 0.7571
O ×1 at 0.8331 0.8135 0.9110
O ×1 at 0.3550 0.8319 0.9102
O ×1 at 0.6412 0.1720 0.7553
O ×1 at 0.4903 0.0219 0.5763
O ×1 at 0.1780 0.1908 0.7522
O ×1 at 0.3331 0.3328 0.9190
O ×1 at 0.4841 0.4828 0.5798
O ×1 at 0.3354 0.3354 0.4307
O ×1 at 0.1854 0.6424 0.7552
O ×1 at 0.0217 0.4916 0.5762
O ×1 at 0.3067 0.8463 0.4179
O ×1 at 0.1640 0.6717 0.2487
O ×1 at 0.8437 0.8437 0.4155
O ×1 at 0.0015 0.0019 0.5785
O ×1 at 0.0001 0.0001 0.0868
O ×1 at 0.1642 0.1644 0.2485
O ×1 at 0.8460 0.3070 0.4178
O ×1 at 0.6716 0.1638 0.2487
O ×1 at 0.9937 0.5024 0.0874
O ×1 at 0.6661 0.6661 0.2359
O ×1 at 0.5025 0.5035 0.0874
O ×1 at 0.5038 0.9934 0.0873
Volume 75.9 Å³ per formula unit, formation energy -2.742 eV/atom

---

### Os2C6SeO6
Space group P-1 (No. 2), 120 atoms in the conventional cell
Cell: a = 9.382 Å, b = 13.777 Å, c = 16.089 Å, α = 81.72 °, β = 74.31 °, γ = 89.83 °
Os ×2 at 0.0291 0.3406 0.1425
Os ×2 at 0.4540 0.8655 0.2981
Os ×2 at 0.8507 0.4401 0.2954
Os ×2 at 0.1510 0.5105 0.1922
Os ×2 at 0.1016 0.3547 0.3509
Os ×2 at 0.7419 0.9203 0.3308
Os ×2 at 0.2860 0.0763 0.8483
Os ×2 at 0.4957 0.0750 0.2351
C ×2 at 0.7015 0.3988 0.4006
C ×2 at 0.5030 0.8039 0.7211
C ×2 at 0.5030 0.7336 0.3246
C ×2 at 0.1220 0.4193 0.0335
C ×2 at 0.3104 0.1910 0.5796
C ×2 at 0.9092 0.7795 0.8985
C ×2 at 0.1675 0.0082 0.6020
C ×2 at 0.6996 0.4708 0.2386
C ×2 at 0.8519 0.7711 0.5992
C ×2 at 0.3197 0.0260 0.9571
C ×2 at 0.2618 0.4226 0.3741
C ×2 at 0.2038 0.5964 0.2608
C ×2 at 0.9227 0.8622 0.2781
C ×2 at 0.6735 0.4483 0.8989
C ×2 at 0.4889 0.8637 0.8822
C ×2 at 0.2622 0.8444 0.3776
C ×2 at 0.0833 0.0865 0.9054
C ×2 at 0.1569 0.6663 0.8849
C ×2 at 0.3857 0.8377 0.2030
C ×2 at 0.2863 0.0575 0.2544
C ×2 at 0.1374 0.4311 0.6782
C ×2 at 0.3260 0.2076 0.8634
C ×2 at 0.0262 0.6139 0.5431
C ×2 at 0.0376 0.6078 0.1470
Se ×2 at 0.0897 0.7377 0.7005
Se ×2 at 0.2245 0.9295 0.7880
Se ×2 at 0.4901 0.9923 0.3895
Se ×2 at 0.7390 0.6562 0.8032
O ×2 at 0.5026 0.2659 0.3087
O ×2 at 0.5145 0.1777 0.0504
O ×2 at 0.7339 0.3236 0.0981
O ×2 at 0.9034 0.4061 0.5218
O ×2 at 0.6602 0.1799 0.8524
O ×2 at 0.1608 0.0498 0.2651
O ×2 at 0.0391 0.9069 0.0595
O ×2 at 0.8277 0.8481 0.5704
O ×2 at 0.0236 0.3314 0.8844
O ×2 at 0.6415 0.5406 0.6105
O ×2 at 0.5359 0.6539 0.3375
O ×2 at 0.8661 0.8500 0.9247
O ×2 at 0.8879 0.0349 0.4368
O ×2 at 0.1463 0.8308 0.4251
O ×2 at 0.8673 0.6441 0.3441
O ×2 at 0.7677 0.3489 0.6983
O ×2 at 0.3856 0.6279 0.5353
O ×2 at 0.6594 0.0020 0.9771
O ×2 at 0.5678 0.4216 0.9520
O ×2 at 0.8216 0.5362 0.0331
O ×2 at 0.6595 0.7448 0.4764
O ×2 at 0.3430 0.2862 0.8751
O ×2 at 0.6062 0.4900 0.2065
O ×2 at 0.9667 0.1723 0.7497
Volume 247.5 Å³ per formula unit, formation energy -0.683 eV/atom